# Crystal structures (computed, ±0.05 eV per atom)

LiZnP
Space group F-43m (No. 216), 12 atoms in the conventional cell
Cell: a = 5.587 Å
Li ×4 at 0.7500 0.7500 0.2500; neighbours 4 P at 2.42 Å, 4 Zn at 2.42 Å
Zn ×4 at 0.5000 0.0000 0.0000; neighbours 4 Li at 2.42 Å, 6 P at 2.79 Å
P ×4 at 0.0000 0.5000 0.5000; neighbours 4 Li at 2.42 Å, 6 Zn at 2.79 Å
Volume 43.6 Å³ per formula unit, formation energy -0.45 eV per formula unit

AuBi3
Space group Fm-3m (No. 225), 16 atoms in the conventional cell
Cell: a = 7.545 Å
Bi ×8 at 0.2500 0.2500 0.7500; neighbours 4 Au at 3.27 Å, 4 Bi at 3.27 Å
Bi ×4 at 0.0000 0.0000 0.0000; neighbours 8 Bi at 3.27 Å
Au ×4 at 0.0000 0.5000 0.0000; neighbours 8 Bi at 3.27 Å
Volume 107.4 Å³ per formula unit, formation energy 0.98 eV per formula unit

Co3C7S2O7
Space group P-1 (No. 2), 76 atoms in the conventional cell
Cell: a = 9.060 Å, b = 11.700 Å, c = 12.927 Å, α = 77.70 °, β = 80.05 °, γ = 70.28 °
Co ×2 at 0.4687 0.3303 0.7273; neighbours 2 C at 1.80 Å, 2 S at 2.15–2.24 Å, 2 Co at 2.43–2.50 Å
Co ×2 at 0.2420 0.3065 0.6681; neighbours 2 C at 1.79 Å, 2 S at 2.15–2.25 Å, 2 Co at 2.43–2.51 Å
Co ×2 at 0.4184 0.1275 0.7812; neighbours 3 C at 1.80 Å, 1 S at 2.17 Å, 2 Co at 2.50–2.51 Å
Co ×2 at 0.2288 0.6641 0.7610; neighbours 2 C at 1.80 Å, 2 S at 2.15–2.25 Å, 2 Co at 2.44–2.51 Å
Co ×2 at 0.0013 0.6436 0.6981; neighbours 2 C at 1.80 Å, 2 S at 2.15–2.25 Å, 2 Co at 2.44–2.51 Å
Co ×2 at 0.9560 0.7691 0.8422; neighbours 3 C at 1.80 Å, 1 S at 2.16 Å, 2 Co at 2.51 Å
C ×2 at 0.5919 0.3408 0.8188; neighbours 1 O at 1.14 Å, 1 Co at 1.81 Å
C ×2 at 0.6164 0.2848 0.6190; neighbours 1 O at 1.14 Å, 1 Co at 1.80 Å
C ×2 at 0.0516 0.2840 0.6824; neighbours 1 O at 1.14 Å, 1 Co at 1.80 Å
C ×2 at 0.3284 0.2602 0.5419; neighbours 1 O at 1.14 Å, 1 Co at 1.79 Å
C ×2 at 0.5593 0.0792 0.8766; neighbours 1 O at 1.14 Å, 1 Co at 1.80 Å
C ×2 at 0.5343 0.0511 0.6728; neighbours 1 O at 1.14 Å, 1 Co at 1.80 Å
C ×2 at 0.2885 0.0344 0.8258; neighbours 1 O at 1.14 Å, 1 Co at 1.81 Å
C ×2 at 0.3713 0.6340 0.8533; neighbours 1 O at 1.14 Å, 1 Co at 1.80 Å
C ×2 at 0.2595 0.7999 0.6762; neighbours 1 O at 1.14 Å, 1 Co at 1.80 Å
C ×2 at 0.8322 0.5924 0.7060; neighbours 1 O at 1.14 Å, 1 Co at 1.80 Å
C ×2 at 0.9654 0.7706 0.5887; neighbours 1 O at 1.14 Å, 1 Co at 1.80 Å
C ×2 at 0.0087 0.7992 0.9606; neighbours 1 O at 1.14 Å, 1 Co at 1.81 Å
C ×2 at 0.9321 0.9172 0.7586; neighbours 1 O at 1.14 Å, 1 Co at 1.80 Å
C ×2 at 0.7520 0.7774 0.8788; neighbours 1 O at 1.14 Å, 1 Co at 1.80 Å
S ×2 at 0.2689 0.2992 0.8314; neighbours 3 Co at 2.15–2.17 Å
S ×2 at 0.0696 0.5723 0.8563; neighbours 3 Co at 2.15 Å
S ×2 at 0.3739 0.5289 0.6537; neighbours 1 S at 2.07 Å, 2 Co at 2.24 Å
S ×2 at 0.1812 0.5091 0.6028; neighbours 1 S at 2.07 Å, 2 Co at 2.25 Å
O ×2 at 0.6698 0.3449 0.8771; neighbours 1 C at 1.14 Å
O ×2 at 0.7108 0.2513 0.5519; neighbours 1 C at 1.14 Å
O ×2 at 0.9307 0.2706 0.6944; neighbours 1 C at 1.14 Å
O ×2 at 0.3846 0.2311 0.4616; neighbours 1 C at 1.14 Å
O ×2 at 0.6498 0.0504 0.9362; neighbours 1 C at 1.14 Å
O ×2 at 0.6088 0.9991 0.6068; neighbours 1 C at 1.14 Å
O ×2 at 0.2077 0.9750 0.8533; neighbours 1 C at 1.14 Å
O ×2 at 0.4632 0.6102 0.9107; neighbours 1 C at 1.14 Å
O ×2 at 0.2781 0.8881 0.6269; neighbours 1 C at 1.14 Å
O ×2 at 0.7266 0.5580 0.7129; neighbours 1 C at 1.14 Å
O ×2 at 0.9405 0.8514 0.5201; neighbours 1 C at 1.14 Å
O ×2 at 0.0387 0.8196 0.0352; neighbours 1 C at 1.14 Å
O ×2 at 0.9120 0.0126 0.7081; neighbours 1 C at 1.14 Å
O ×2 at 0.6216 0.7867 0.9007; neighbours 1 C at 1.14 Å
Volume 313.2 Å³ per formula unit, formation energy -12.87 eV per formula unit

BaSr2Er6O12
Space group P-6 (No. 174), 21 atoms in the conventional cell
Cell: a = 10.206 Å, c = 3.404 Å
Ba ×1 at 0.0000 0.0000 0.5000; neighbours 9 O at 2.77–3.04 Å
Sr ×1 at 0.3333 0.6667 0.5000; neighbours 9 O at 2.56–3.17 Å
Sr ×1 at 0.6667 0.3333 0.0000; neighbours 6 O at 2.53 Å
Er ×3 at 0.3454 0.3472 0.0000; neighbours 6 O at 2.20–2.34 Å
Er ×3 at 0.6527 0.6512 0.5000; neighbours 6 O at 2.21–2.31 Å
O ×3 at 0.1944 0.3105 0.5000; neighbours 3 Er at 2.20 Å, 1 Ba at 2.77 Å, 1 Sr at 3.17 Å
O ×3 at 0.8206 0.7189 0.0000; neighbours 3 Er at 2.25–2.26 Å, 2 Ba at 3.04 Å
O ×3 at 0.5212 0.3934 0.5000; neighbours 3 Er at 2.28–2.34 Å, 2 Sr at 2.53 Å
O ×3 at 0.4807 0.6028 0.0000; neighbours 3 Er at 2.26–2.31 Å, 2 Sr at 2.56 Å
Volume 307.0 Å³ per formula unit, formation energy -77.42 eV per formula unit

MoWTe3S
Space group P3m1 (No. 156), 12 atoms in the conventional cell
Cell: a = 3.409 Å, c = 36.026 Å
Te ×1 at 0.0000 0.0000 0.3404; neighbours 3 Mo at 2.70 Å
Te ×1 at 0.0000 0.0000 0.7020; neighbours 3 W at 2.70 Å
Te ×1 at 0.3333 0.6667 0.0417; neighbours 3 Mo at 2.69 Å
Te ×1 at 0.3333 0.6667 0.1440; neighbours 3 Mo at 2.70 Å
Te ×1 at 0.0000 0.0000 0.2381; neighbours 3 Mo at 2.70 Å
Te ×1 at 0.0000 0.0000 0.5995; neighbours 3 W at 2.70 Å
Mo ×1 at 0.0000 0.0000 0.0928; neighbours 6 Te at 2.69 Å, 6 Mo at 3.41 Å
Mo ×1 at 0.3333 0.6667 0.2893; neighbours 6 Te at 2.70 Å, 6 Mo at 3.41 Å
W ×1 at 0.0000 0.0000 0.4700; neighbours 6 S at 2.47 Å
W ×1 at 0.3333 0.6667 0.6508; neighbours 6 Te at 2.70 Å, 6 W at 3.41 Å
S ×1 at 0.3333 0.6667 0.4287; neighbours 3 W at 2.47 Å
S ×1 at 0.3333 0.6667 0.5114; neighbours 3 W at 2.47 Å
Volume 181.3 Å³ per formula unit, formation energy -2.05 eV per formula unit

MnZn3
Space group P6_3/mmc (No. 194), 8 atoms in the conventional cell
Cell: a = 5.499 Å, c = 4.351 Å
Mn ×2 at 0.3333 0.6667 0.7500; neighbours 12 Zn at 2.69–2.75 Å
Zn ×6 at 0.1672 0.3345 0.2500; neighbours 4 Mn at 2.69–2.75 Å, 8 Zn at 2.70–2.76 Å
Volume 57.0 Å³ per formula unit, formation energy -0.27 eV per formula unit

Tl2CuO4
Space group Fmm2 (No. 42), 28 atoms in the conventional cell
Cell: a = 5.506 Å, b = 11.440 Å, c = 5.594 Å
Tl ×8 at 0.0000 0.6544 0.0407; neighbours 8 O at 2.20–3.06 Å
Cu ×4 at 0.0000 0.5000 0.4547; neighbours 4 O at 1.92–2.01 Å
O ×8 at 0.7500 0.7500 0.8036; neighbours 4 Tl at 2.20–2.29 Å
O ×8 at 0.2341 0.5000 0.1781; neighbours 2 Cu at 1.92–2.01 Å, 4 Tl at 2.32–3.06 Å
Volume 88.1 Å³ per formula unit, formation energy -4.82 eV per formula unit

GdAlGa
Space group P-6m2 (No. 187), 3 atoms in the conventional cell
Cell: a = 4.412 Å, c = 3.667 Å
Gd ×1 at 0.0000 0.0000 0.0000; neighbours 6 Al at 3.14 Å, 6 Ga at 3.14 Å, 8 Gd at 3.67–4.41 Å
Al ×1 at 0.3333 0.6667 0.5000; neighbours 3 Ga at 2.55 Å, 6 Gd at 3.14 Å
Ga ×1 at 0.6667 0.3333 0.5000; neighbours 3 Al at 2.55 Å, 6 Gd at 3.14 Å
Volume 61.8 Å³ per formula unit, formation energy -1.96 eV per formula unit

# Crystal structures (±5 kJ/mol per atom)

Li4Sn3V3Sb2O16
Space group P1 (No. 1), 56 atoms in the conventional cell
Cell: a = 6.130 Å, b = 10.199 Å, c = 10.575 Å, α = 90.14 °, β = 90.53 °, γ = 90.62 °
Li ×1 at 0.5017 0.1083 0.1646; neighbours 4 O at 2.03–2.09 Å
Li ×1 at 0.0152 0.1091 0.6583; neighbours 4 O at 1.94–2.29 Å
Li ×1 at 0.9850 0.0132 0.9906; neighbours 4 O at 1.82–2.11 Å
Li ×1 at 0.4909 0.0048 0.5182; neighbours 4 O at 1.82–2.11 Å
Li ×1 at 0.9941 0.5052 0.0151; neighbours 4 O at 1.84–2.00 Å
Li ×1 at 0.5007 0.5008 0.4875; neighbours 4 O at 1.81–2.05 Å
Li ×1 at 0.4928 0.5997 0.8357; neighbours 4 O at 2.01–2.09 Å
Li ×1 at 0.9977 0.6237 0.3346; neighbours 3 O at 1.91–1.97 Å
V ×1 at 0.7413 0.7880 0.0893; neighbours 6 O at 1.90–2.13 Å
V ×1 at 0.2460 0.7751 0.5847; neighbours 6 O at 1.91–2.12 Å
V ×1 at 0.2472 0.2824 0.4209; neighbours 6 O at 1.72–2.07 Å
V ×1 at 0.7369 0.2916 0.9185; neighbours 6 O at 1.92–2.10 Å
V ×1 at 0.5177 0.2803 0.6731; neighbours 6 O at 1.75–2.19 Å
V ×1 at 0.0080 0.2777 0.1692; neighbours 6 O at 1.99–2.10 Å
Sn ×1 at 0.4968 0.7933 0.3357; neighbours 6 O at 2.04–2.09 Å
Sn ×1 at 0.0001 0.7752 0.8333; neighbours 6 O at 2.02–2.11 Å
Sn ×1 at 0.2500 0.7886 0.0882; neighbours 6 O at 2.01–2.14 Å
Sn ×1 at 0.7551 0.7779 0.5814; neighbours 6 O at 2.03–2.15 Å
Sn ×1 at 0.2475 0.2879 0.9106; neighbours 6 O at 2.04–2.11 Å
Sn ×1 at 0.7542 0.2774 0.4166; neighbours 6 O at 2.05–2.09 Å
Sb ×1 at 0.5078 0.4863 0.1649; neighbours 3 O at 2.06–2.09 Å
Sb ×1 at 0.9947 0.5008 0.6734; neighbours 5 O at 2.13–2.38 Å
Sb ×1 at 0.5048 0.9862 0.8319; neighbours 3 O at 2.04–2.08 Å
Sb ×1 at 0.0066 0.0126 0.3223; neighbours 6 O at 2.12–2.45 Å
O ×1 at 0.5011 0.3789 0.3327; neighbours 1 Li at 2.05 Å, 1 V at 2.06 Å, 1 Sn at 2.07 Å, 1 Sb at 2.09 Å
O ×1 at 0.9843 0.4076 0.8556; neighbours 1 Li at 1.96 Å, 1 V at 2.03 Å, 1 Sn at 2.11 Å, 1 Sb at 2.15 Å
O ×1 at 0.2528 0.6870 0.2512; neighbours 1 Li at 1.91 Å, 2 Sn at 2.01–2.04 Å
O ×1 at 0.7792 0.6476 0.7399; neighbours 1 Li at 2.09 Å, 2 Sn at 2.11–2.15 Å, 1 Sb at 2.13 Å
O ×1 at 0.4939 0.9034 0.1692; neighbours 2 Sn at 2.07–2.09 Å, 1 Li at 2.09 Å, 1 V at 2.11 Å
O ×1 at 0.9964 0.8850 0.6721; neighbours 2 Sn at 2.04–2.06 Å, 1 V at 2.12 Å, 1 Li at 2.29 Å
O ×1 at 0.5023 0.6777 0.4990; neighbours 1 Li at 1.81 Å, 2 Sn at 2.03–2.09 Å, 1 V at 2.08 Å
O ×1 at 0.9962 0.6852 0.0034; neighbours 1 Li at 1.84 Å, 2 Sn at 2.02–2.07 Å, 1 V at 2.10 Å
O ×1 at 0.9982 0.1910 0.9981; neighbours 1 Li at 1.82 Å, 2 V at 2.01–2.08 Å, 1 Sn at 2.04 Å
O ×1 at 0.5021 0.1822 0.5039; neighbours 1 Li at 1.82 Å, 1 Sn at 2.05 Å, 2 V at 2.05–2.07 Å
O ×1 at 0.2413 0.3971 0.0800; neighbours 1 Li at 2.00 Å, 1 Sb at 2.06 Å, 1 V at 2.10 Å, 1 Sn at 2.11 Å
O ×1 at 0.7177 0.3995 0.5744; neighbours 1 Li at 1.92 Å, 1 V at 2.02 Å, 1 Sn at 2.09 Å, 1 Sb at 2.23 Å
O ×1 at 0.7426 0.6971 0.2462; neighbours 1 V at 1.90 Å, 1 Li at 1.97 Å, 1 Sn at 2.05 Å
O ×1 at 0.2233 0.6620 0.7451; neighbours 1 Li at 2.01 Å, 1 Sn at 2.03 Å, 1 V at 2.06 Å, 1 Sb at 2.27 Å
O ×1 at 0.5019 0.6866 0.0112; neighbours 1 V at 1.96 Å, 1 Sn at 2.05 Å, 1 Li at 2.05 Å
O ×1 at 0.0035 0.6674 0.5160; neighbours 1 Li at 1.97 Å, 1 V at 1.97 Å, 1 Sn at 2.03 Å, 1 Sb at 2.38 Å
O ×1 at 0.2365 0.8978 0.9163; neighbours 1 Sb at 2.08 Å, 2 Sn at 2.09–2.14 Å, 1 Li at 2.11 Å
O ×1 at 0.7207 0.9062 0.4369; neighbours 1 Li at 1.94 Å, 2 Sn at 2.03–2.07 Å, 1 Sb at 2.39 Å
O ×1 at 0.7666 0.3908 0.0842; neighbours 1 Li at 1.96 Å, 2 V at 2.03–2.08 Å, 1 Sb at 2.06 Å
O ×1 at 0.2868 0.3834 0.5501; neighbours 2 V at 1.72–2.19 Å, 1 Li at 1.89 Å
O ×1 at 0.5052 0.1855 0.9859; neighbours 1 V at 1.92 Å, 1 Li at 2.05 Å, 1 Sn at 2.06 Å
O ×1 at 0.0121 0.1689 0.4839; neighbours 1 Li at 1.94 Å, 1 V at 1.96 Å, 1 Sn at 2.06 Å, 1 Sb at 2.33 Å
O ×1 at 0.2696 0.1897 0.7410; neighbours 1 V at 1.92 Å, 1 Li at 1.95 Å, 1 Sn at 2.06 Å
O ×1 at 0.7823 0.1558 0.2581; neighbours 1 Li at 2.03 Å, 1 V at 2.08 Å, 1 Sn at 2.09 Å, 1 Sb at 2.12 Å
O ×1 at 0.4914 0.3970 0.8239; neighbours 2 V at 2.00–2.10 Å, 1 Li at 2.07 Å, 1 Sn at 2.08 Å
O ×1 at 0.0059 0.3799 0.3323; neighbours 2 V at 2.01 Å, 1 Sn at 2.06 Å
O ×1 at 0.7614 0.8909 0.9143; neighbours 1 Li at 2.01 Å, 1 Sb at 2.05 Å, 1 Sn at 2.08 Å, 1 V at 2.13 Å
O ×1 at 0.2797 0.8927 0.4461; neighbours 1 Li at 1.87 Å, 1 V at 1.91 Å, 1 Sn at 2.05 Å, 1 Sb at 2.45 Å
O ×1 at 0.7300 0.1926 0.7441; neighbours 2 V at 1.75–2.10 Å, 1 Li at 2.16 Å
O ×1 at 0.2265 0.1683 0.2592; neighbours 2 V at 1.99–2.07 Å, 1 Li at 2.07 Å, 1 Sb at 2.18 Å
O ×1 at 0.5019 0.8738 0.6721; neighbours 1 Sb at 2.04 Å, 1 V at 2.06 Å, 1 Sn at 2.08 Å, 1 Li at 2.11 Å
O ×1 at 0.9942 0.9094 0.1353; neighbours 1 Li at 1.86 Å, 1 V at 2.03 Å, 1 Sn at 2.07 Å, 1 Sb at 2.24 Å
Volume 330.5 Å³ per formula unit, formation energy -5589 kJ/mol

CaIn2
Space group P6_3/mmc (No. 194), 6 atoms in the conventional cell
Cell: a = 4.859 Å, c = 7.682 Å
Ca ×2 at 0.0000 0.0000 0.7500; neighbours 12 In at 3.20–3.62 Å, 2 Ca at 3.84 Å
In ×4 at 0.3333 0.6667 0.9515; neighbours 4 In at 2.90–3.10 Å, 6 Ca at 3.20–3.62 Å
Volume 78.5 Å³ per formula unit, formation energy -146 kJ/mol
Same arrangement of atoms: EuTl2, CaGa2, YbIn2, SrIn2